# AgCd2GaSe4 polymorphs (computed, machine-learned potential, ±7 meV/atom)

a) Cm, 208.8 Å³ per formula unit, relative energy 0 meV/atom
   Cd: 4 Se at 2.55–2.65 Å
   Cd: 4 Se at 2.56–2.71 Å
   Ga: 4 Se at 2.35–2.52 Å
   Ag: 4 Se at 2.60–2.68 Å
   Se: 3 Cd at 2.55 Å, 1 Ag at 2.60 Å
   Se: 1 Ga at 2.44 Å, 3 Cd at 2.65–2.71 Å
   Se: 1 Ga at 2.35 Å, 2 Ag at 2.60 Å, 1 Cd at 2.61 Å
   Se: 2 Ga at 2.52 Å, 1 Cd at 2.66 Å, 1 Ag at 2.68 Å
b) Pm, 211.2 Å³ per formula unit, relative energy 34 meV/atom
   Cd: 4 Se at 2.51–2.77 Å
   Cd: 4 Se at 2.53–2.84 Å
   Ga: 4 Se at 2.37–2.54 Å
   Ag: 4 Se at 2.55–2.60 Å
   Se: 2 Ga at 2.54 Å, 2 Cd at 2.77–2.84 Å
   Se: 2 Cd at 2.51–2.53 Å, 2 Ag at 2.55 Å
   Se: 1 Ga at 2.37 Å, 1 Ag at 2.60 Å, 2 Cd at 2.61 Å
   Se: 1 Ga at 2.39 Å, 1 Ag at 2.59 Å, 2 Cd at 2.65 Å

* * *

# Relaxed crystal structures (±0.05 eV/atom)

AgCd2GaSe4
Space group Cm (No. 8), 16 atoms in the conventional cell
Cell: a = 15.287 Å, b = 4.146 Å, c = 7.341 Å, β = 116.18 °
Cd ×2 at 0.4907 0.5000 0.6344; neighbours 4 Se at 2.55–2.65 Å
Cd ×2 at 0.0128 0.5000 0.1823; neighbours 4 Se at 2.56–2.71 Å
Ga ×2 at 0.2511 0.0000 0.6097; neighbours 4 Se at 2.35–2.52 Å
Ag ×2 at 0.2452 0.5000 0.0718; neighbours 4 Se at 2.60–2.68 Å
Se ×2 at 0.4346 0.5000 0.2521; neighbours 3 Cd at 2.55 Å, 1 Ag at 2.60 Å
Se ×2 at 0.4286 0.0000 0.7705; neighbours 1 Ga at 2.44 Å, 3 Cd at 2.65–2.71 Å
Se ×2 at 0.1803 0.0000 0.8369; neighbours 1 Ga at 2.35 Å, 2 Ag at 2.60 Å, 1 Cd at 2.61 Å
Se ×2 at 0.2055 0.5000 0.3923; neighbours 2 Ga at 2.52 Å, 1 Cd at 2.66 Å, 1 Ag at 2.68 Å
Volume 208.8 Å³ per formula unit, formation energy -0.611 eV/atom

LaAg2Cd
Space group Fm-3m (No. 225), 16 atoms in the conventional cell
Cell: a = 7.143 Å
La ×4 at 0.5000 0.5000 0.5000; neighbours 8 Ag at 3.09 Å, 6 Cd at 3.57 Å, 12 La at 5.05 Å
Cd ×4 at 0.0000 0.0000 0.0000; neighbours 8 Ag at 3.09 Å, 6 La at 3.57 Å
Ag ×8 at 0.2500 0.7500 0.7500; neighbours 4 Cd at 3.09 Å, 4 La at 3.09 Å, 6 Ag at 3.57 Å
Volume 91.1 Å³ per formula unit, formation energy -0.252 eV/atom

LaAgCd2
Space group F-43m (No. 216), 16 atoms in the conventional cell
Cell: a = 7.208 Å
La ×4 at 0.7500 0.7500 0.7500; neighbours 10 Cd at 3.12–3.60 Å, 4 Ag at 3.12 Å, 12 La at 5.10 Å
Cd ×4 at 0.0000 0.5000 0.0000; neighbours 4 La at 3.12 Å, 4 Cd at 3.12 Å, 6 Ag at 3.60 Å
Cd ×4 at 0.7500 0.2500 0.7500; neighbours 4 Ag at 3.12 Å, 4 Cd at 3.12 Å, 6 La at 3.60 Å
Ag ×4 at 0.0000 0.0000 0.0000; neighbours 10 Cd at 3.12–3.60 Å, 4 La at 3.12 Å
Volume 93.6 Å³ per formula unit, formation energy -0.306 eV/atom

LiAgCd2
Space group Fm-3m (No. 225), 16 atoms in the conventional cell
Cell: a = 6.571 Å
Li ×4 at 0.5000 0.0000 0.5000; neighbours 8 Cd at 2.85 Å, 6 Ag at 3.29 Å
Cd ×8 at 0.2500 0.2500 0.7500; neighbours 4 Ag at 2.85 Å, 4 Li at 2.85 Å, 6 Cd at 3.29 Å
Ag ×4 at 0.5000 0.5000 0.5000; neighbours 8 Cd at 2.85 Å, 6 Li at 3.29 Å
Volume 70.9 Å³ per formula unit, formation energy -0.201 eV/atom

* * *

# Isostructural EAg2Cd, E = Gd, Tb, Er, Tm and Yb, Fm-3m (No. 225) (±5 kJ/mol per atom)

compound  a (Å)  formation energy from the elements (kJ/mol)
GdAg2Cd   6.934  -104
TbAg2Cd   6.907  -106
ErAg2Cd   6.852  -110
TmAg2Cd   6.838  -109
YbAg2Cd   6.946  -84

* * *

# Relaxed crystal structures (±0.05 eV per atom)

### CaAg2Cd
Space group Fm-3m (No. 225), 16 atoms in the conventional cell
Cell: a = 6.954 Å
Ca ×4; neighbours 8 Ag at 3.01 Å, 6 Cd at 3.48 Å
Cd ×4; neighbours 8 Ag at 3.01 Å, 6 Ca at 3.48 Å
Ag ×8; neighbours 4 Cd at 3.01 Å, 4 Ca at 3.01 Å, 6 Ag at 3.48 Å
Volume 84.1 Å³ per formula unit, formation energy -0.80 eV per formula unit

---

### Li4SrNiO4
Space group P2_1/c (No. 14), 80 atoms in the conventional cell
Cell: a = 5.537 Å, b = 14.382 Å, c = 11.074 Å, β = 106.77 °
Sr ×4; neighbours 8 O at 2.50–3.15 Å
Sr ×4; neighbours 8 O at 2.53–3.28 Å
Li ×4; neighbours 4 O at 1.78–2.08 Å
Li ×4; neighbours 4 O at 1.91–2.06 Å
Li ×4; neighbours 4 O at 1.88–2.25 Å
Li ×4; neighbours 4 O at 1.86–2.27 Å
Li ×4; neighbours 4 O at 1.85–2.16 Å
Li ×4; neighbours 4 O at 1.88–2.03 Å
Li ×4; neighbours 4 O at 1.85–2.12 Å
Li ×4; neighbours 4 O at 1.92–2.22 Å
Ni ×4; neighbours 4 O at 1.88–1.98 Å
Ni ×4; neighbours 4 O at 1.91–2.01 Å
O ×4; neighbours 4 Li at 1.87–2.07 Å, 1 Ni at 1.94 Å, 2 Sr at 2.99 Å
O ×4; neighbours 5 Li at 1.89–2.27 Å, 1 Ni at 1.98 Å, 1 Sr at 2.50 Å
O ×4; neighbours 3 Li at 1.85–2.16 Å, 1 Ni at 1.88 Å, 3 Sr at 2.53–3.25 Å
O ×4; neighbours 4 Li at 1.88–2.08 Å, 1 Ni at 1.97 Å, 2 Sr at 2.67–2.70 Å
O ×4; neighbours 5 Li at 1.85–2.06 Å, 1 Ni at 1.94 Å, 1 Sr at 2.61 Å
O ×4; neighbours 3 Li at 1.91–2.12 Å, 1 Ni at 1.97 Å, 3 Sr at 2.57–3.15 Å
O ×4; neighbours 4 Li at 1.86–2.22 Å, 1 Ni at 2.01 Å, 2 Sr at 2.60–3.28 Å
O ×4; neighbours 4 Li at 1.78–2.25 Å, 1 Ni at 1.91 Å, 2 Sr at 2.62–3.14 Å
Volume 105.5 Å³ per formula unit, formation energy -19.96 eV per formula unit

* * *

# AgCd2GaSe2S2 polymorphs (±1.2 kcal/mol)

A) Pm, 198.2 Å³ per formula unit, energy above the lowest 6.7 kcal/mol
   Cd: 2 S at 2.43–2.75 Å, 2 Se at 2.64 Å
   Cd: 2 S at 2.41–2.65 Å, 2 Se at 2.60 Å
   Ga: 2 Se at 2.36–2.39 Å, 2 S at 2.44 Å
   Ag: 2 S at 2.45 Å, 2 Se at 2.60 Å
   Se: 1 Ga at 2.36 Å, 2 Cd at 2.60 Å, 1 Ag at 2.60 Å
   Se: 1 Ga at 2.39 Å, 1 Ag at 2.60 Å, 2 Cd at 2.64 Å
   S: 2 Cd at 2.41 Å, 2 Ag at 2.45 Å
   S: 2 Ga at 2.44 Å, 2 Cd at 2.65–2.75 Å
B) Cm, 195.7 Å³ per formula unit, energy above the lowest 0.0 kcal/mol
   Cd: 3 Se at 2.54–2.70 Å, 1 S at 2.55 Å
   Cd: 1 S at 2.50 Å, 3 Se at 2.53–2.63 Å
   Ga: 3 S at 2.24–2.42 Å, 1 Se at 2.42 Å
   Ag: 3 S at 2.54–2.62 Å, 1 Se at 2.62 Å
   Se: 3 Cd at 2.53–2.54 Å, 1 Ag at 2.62 Å
   Se: 1 Ga at 2.42 Å, 3 Cd at 2.63–2.70 Å
   S: 1 Ga at 2.24 Å, 1 Cd at 2.50 Å, 2 Ag at 2.54 Å
   S: 2 Ga at 2.42 Å, 1 Cd at 2.55 Å, 1 Ag at 2.62 Å

* * *

# AgCdO2 polymorphs (±3 kJ/mol)

a) C2/m, 51.0 Å³ per formula unit, energy above the lowest 0.0 kJ/mol
   Cd: 6 O at 2.32–2.42 Å
   Ag: 6 O at 2.03–2.71 Å
   Ag: 6 O at 2.14–2.65 Å
   O: 2 Ag at 2.04–2.53 Å, 4 Cd at 2.33–2.42 Å
   O: 4 Ag at 2.03–2.71 Å, 2 Cd at 2.32 Å

b) Pmma, 50.5 Å³ per formula unit, energy above the lowest 5.6 kJ/mol
   Cd: 6 O at 2.27–2.41 Å
   Ag: 6 O at 2.10–2.71 Å
   O: 4 Ag at 2.10–2.71 Å, 2 Cd at 2.27 Å
   O: 2 Ag at 2.22 Å, 4 Cd at 2.36–2.41 Å